Average voltages against Li, lowest structures at 0 K (calculated, ±0.2 V)

- Ni2Fe5O12: step Li4Ni2Fe5O12 to Li5Ni2Fe5O12, Li per unit of it 4 to 5, voltage against Li metal 3.97 V
- Ni2Mn5O12: step Li4Ni2Mn5O12 to Li5Ni2Mn5O12, Li per unit of it 4 to 5, voltage against Li metal 3.10 V